Crystal structure (calculated, ±0.03 eV per atom)

### Li3CoMnO5
Space group Cm (No. 8), 40 atoms in the conventional cell
Cell: a = 21.038 Å, b = 2.844 Å, c = 5.805 Å, β = 97.59 °
Li ×2 at 0.2005 0.0000 0.0957; neighbours 6 O at 2.02–2.18 Å
Li ×2 at 0.3947 0.0000 0.6906; neighbours 6 O at 1.96–2.34 Å
Li ×2 at 0.1080 0.5000 0.3125; neighbours 6 O at 1.92–2.19 Å
Li ×2 at 0.2913 0.5000 0.8822; neighbours 5 O at 2.02–2.14 Å
Li ×2 at 0.4998 0.5000 0.4986; neighbours 6 O at 1.95–2.17 Å
Li ×2 at 0.1993 0.0000 0.6059; neighbours 6 O at 2.02–2.12 Å
Mn ×2 at 0.0023 0.0000 0.0027; neighbours 6 O at 1.84–1.96 Å
Mn ×2 at 0.1047 0.5000 0.7970; neighbours 6 O at 1.75–2.06 Å
Co ×2 at 0.3932 0.0000 0.2084; neighbours 6 O at 1.87–2.38 Å
Co ×2 at 0.2847 0.5000 0.4063; neighbours 6 O at 1.76–2.55 Å
O ×2 at 0.3009 0.0000 0.6417; neighbours 4 Li at 1.96–2.12 Å, 2 Co at 1.97 Å
O ×2 at 0.0068 0.5000 0.2212; neighbours 2 Mn at 1.90 Å, 3 Li at 2.13–2.17 Å, 1 Co at 2.38 Å
O ×2 at 0.1888 0.5000 0.8459; neighbours 1 Mn at 1.75 Å, 5 Li at 2.02–2.14 Å
O ×2 at 0.4065 0.5000 0.4363; neighbours 3 Co at 1.94–2.55 Å, 3 Li at 1.95–2.09 Å
O ×2 at 0.0961 0.0000 0.0222; neighbours 3 Mn at 1.96 Å, 3 Li at 2.18 Å
O ×2 at 0.0978 0.0000 0.5789; neighbours 2 Mn at 1.90 Å, 4 Li at 2.05–2.13 Å
O ×2 at 0.3035 0.0000 0.1575; neighbours 3 Co at 1.87–2.10 Å, 3 Li at 2.13–2.15 Å
O ×2 at 0.0065 0.5000 0.7806; neighbours 3 Mn at 1.93–2.06 Å, 3 Li at 2.16–2.34 Å
O ×2 at 0.2002 0.5000 0.3468; neighbours 1 Co at 1.76 Å, 5 Li at 1.92–2.07 Å
O ×2 at 0.4142 0.5000 0.9689; neighbours 1 Mn at 1.84 Å, 2 Co at 2.08 Å, 2 Li at 2.15 Å
Volume 86.1 Å³ per formula unit, formation energy -18.93 eV per formula unit